# Polymorphs of Rb3Ge (computed, ±3 kJ/mol)

1) P6_3/m, 216.3 Å³ per formula unit, energy above the lowest 0.0 kJ/mol; a = 9.418 Å, c = 5.628 Å
   Rb (0.311, 0.397, 0.250): 3 Ge at 3.69–3.72 Å, 8 Rb at 4.18–4.42 Å
   Ge (0.333, 0.667, 0.750): 9 Rb at 3.69–3.72 Å

2) I4/mmm, 171.6 Å³ per formula unit, energy above the lowest 16.4 kJ/mol; a = 6.250 Å, c = 8.788 Å
   Rb (0.500, 0.000, 0.750): 4 Ge at 3.82 Å, 10 Rb at 3.82–4.42 Å
   Rb (0.000, 0.000, 0.500): 8 Rb at 3.82 Å
   Ge (0.500, 0.500, 0.500): 8 Rb at 3.82 Å

---

# Polymorphs of Rb3HSe2O8 (±9 kJ/mol)

a) Cm, 231.2 Å³ per formula unit, relative energy 0.4 kJ/mol; a = 10.346 Å, b = 6.000 Å, c = 8.110 Å, β = 113.3 °
   Rb: 10 O at 2.83–3.30 Å
   H: 1 O at 1.03 Å
   Se: 4 O at 1.61–1.73 Å
   O: 1 Se at 1.61–1.73 Å, 3 to 4 Rb at 2.83–3.30 Å, 0 to 1 H at 1.03 Å

b) Cc, 232.2 Å³ per formula unit, relative energy 0.0 kJ/mol; a = 15.243 Å, b = 6.023 Å, c = 10.371 Å, β = 102.8 °
   Rb: 10 O at 2.80–3.34 Å
   H: 1 O at 1.03 Å
   Se: 4 O at 1.61–1.73 Å
   O: 1 Se at 1.61–1.73 Å, 3 to 4 Rb at 2.80–3.34 Å, 0 to 1 H at 1.03 Å